Polymorphs of Sr2MgCu2O4 (computed, ±6 kJ/mol)

A) Imm2, 139.0 Å³ per formula unit, energy above the lowest 113.8 kJ/mol
   Sr: 4 O at 2.36–2.48 Å
   Mg: 4 O at 2.04 Å
   Cu: 2 O at 1.86 Å
   O: 0 to 2 Mg at 2.04 Å, 2 Sr at 2.36–2.48 Å, 0 to 2 Cu at 1.86 Å

B) P1, 138.5 Å³ per formula unit, energy above the lowest 0.0 kJ/mol
   Sr: 6 O at 2.39–2.69 Å
   Mg: 3 O at 1.92–1.99 Å
   Cu: 2 O at 1.81–1.85 Å
   O: 1 to 5 Sr at 2.39–2.69 Å, 0 to 2 Mg at 1.92–1.99 Å, 0 to 3 Cu at 1.81–1.85 Å

C) Immm, 122.9 Å³ per formula unit, energy above the lowest 27.8 kJ/mol
   Sr: 7 O at 2.50–2.84 Å
   Mg: 4 O at 2.11 Å
   Cu: 3 O at 1.92–2.14 Å
   O: 1 to 2 Cu at 1.92–2.14 Å, 2 to 5 Sr at 2.50–2.84 Å, 0 to 2 Mg at 2.11 Å

* * *

Polymorphs of SrMg6CuO8 (±2 kcal/mol)

A) P4/mmm, 167.0 Å³ per formula unit, energy above the lowest 6.1 kcal/mol; a = 4.431 Å, c = 8.502 Å
   Sr: 6 O at 2.22–2.32 Å
   Mg: 6 O at 1.93–2.22 Å
   Cu: 6 O at 2.10–2.22 Å
   O: 0 to 2 Cu at 2.10–2.22 Å, 2 to 6 Mg at 1.93–2.22 Å, 0 to 2 Sr at 2.22–2.32 Å
B) P4/mmm, 167.8 Å³ per formula unit, energy above the lowest 0.0 kcal/mol; a = 4.452 Å, c = 8.466 Å
   Sr: 6 O at 2.23–2.33 Å
   Mg: 6 O at 2.01–2.23 Å
   Cu: 6 O at 1.90–2.23 Å
   O: 0 to 2 Cu at 1.90–2.23 Å, 4 to 6 Mg at 2.01–2.23 Å, 0 to 2 Sr at 2.23–2.33 Å

* * *

Polymorphs of SrCuO3 (±3 kJ/mol)

a) Pmmm, 57.0 Å³ per formula unit, energy above the lowest 19.5 kJ/mol
   Sr: 11 O at 2.56–2.85 Å
   Sr: 12 O at 2.59–2.73 Å
   Cu: 6 O at 1.91–1.95 Å
   Cu: 6 O at 1.92 Å
   O: 2 Cu at 1.91 Å, 4 Sr at 2.56–2.66 Å
   O: 2 Cu at 1.92 Å, 3 Sr at 2.59–2.66 Å
   O: 2 Cu at 1.92–1.95 Å, 4 Sr at 2.58–2.73 Å
   O: 2 Cu at 1.93 Å, 4 Sr at 2.85 Å
b) Pm-3m, 56.2 Å³ per formula unit, energy above the lowest 0.0 kJ/mol
   Sr: 12 O at 2.71 Å
   Cu: 6 O at 1.92 Å
   O: 2 Cu at 1.92 Å, 4 Sr at 2.71 Å

* * *

Crystal structures (±0.05 eV/atom)

Sr2CuH6O6
Space group P2_1/c (No. 14), 30 atoms in the conventional cell
Cell: a = 5.720 Å, b = 6.166 Å, c = 9.639 Å, β = 124.39 °
Sr ×4 at 0.7872 0.4247 0.7482
Cu ×2 at 0.5000 0.5000 0.0000
H ×4 at 0.2260 0.4228 0.6988
H ×4 at 0.7896 0.7239 0.4851
H ×4 at 0.8120 0.1675 0.9733
O ×4 at 0.3708 0.5327 0.7637
O ×4 at 0.7012 0.7240 0.5465
O ×4 at 0.9341 0.2671 0.0634
Volume 140.3 Å³ per formula unit, formation energy -1.728 eV/atom

---

Sr10MnRu4O20
Space group I4/mmm (No. 139), 70 atoms in the conventional cell
Cell: a = 3.843 Å, c = 63.094 Å
Sr ×4 at 0.5000 0.5000 0.0276
Sr ×4 at 0.0000 0.0000 0.1286
Sr ×4 at 0.5000 0.5000 0.2292
Sr ×4 at 0.0000 0.0000 0.3298
Sr ×4 at 0.5000 0.5000 0.4309
Mn ×2 at 0.0000 0.0000 0.0000
Ru ×4 at 0.5000 0.5000 0.0991
Ru ×4 at 0.0000 0.0000 0.1997
O ×4 at 0.5000 0.5000 0.0668
O ×4 at 0.0000 0.0000 0.1671
O ×4 at 0.5000 0.5000 0.2677
O ×4 at 0.0000 0.0000 0.3682
O ×4 at 0.5000 0.5000 0.4692
O ×4 at 0.0000 0.5000 0.5000
O ×8 at 0.0000 0.5000 0.0992
O ×8 at 0.5000 0.0000 0.1997
Volume 466.0 Å³ per formula unit, formation energy -2.425 eV/atom
Same arrangement of atoms: Sr10TiRu4O20

---

Cs2NaEuCl6
Space group Fm-3m (No. 225), 40 atoms in the conventional cell
Cell: a = 10.706 Å
Cs ×8 at 0.2500 0.2500 0.2500
Na ×4 at 0.0000 0.0000 0.0000
Eu ×4 at 0.5000 0.0000 0.0000
Cl ×24 at 0.7478 0.5000 0.5000
Volume 306.8 Å³ per formula unit, formation energy -2.382 eV/atom
Same arrangement of atoms: Sr2GdWO6, Sr2CoZrO6, Cs2CuBiI6, Sr2CrNbO6